# KLaCeSnO6 polymorphs (calculated, from a machine-learned potential, ±1.5 kcal/mol)

a) P4_2nm, 145.9 Å³ per formula unit, relative energy 0.0 kcal/mol
   K: 12 O at 2.74–3.32 Å
   La: 8 O at 2.44–2.76 Å
   Ce: 6 O at 2.18–2.26 Å
   Sn: 6 O at 2.04–2.09 Å
   O: 1 Sn at 2.04–2.09 Å, 1 Ce at 2.18–2.26 Å, 1 to 2 La at 2.44–2.76 Å, 2 K at 2.74–3.32 Å
b) F-43m, 147.7 Å³ per formula unit, relative energy 34.5 kcal/mol
   K: 12 O at 2.97 Å
   La: 12 O at 2.97 Å
   Ce: 6 O at 2.17 Å
   Sn: 6 O at 2.02 Å
   O: 1 Sn at 2.02 Å, 1 Ce at 2.17 Å, 2 La at 2.97 Å, 2 K at 2.97 Å


# KLaEuSbO6 polymorphs (±7 meV/atom)

A) P4_2nm, 143.8 Å³ per formula unit, relative energy 0 meV/atom; a = 8.364 Å, c = 8.223 Å
   K: 12 O at 2.73–3.29 Å
   La: 8 O at 2.43–2.78 Å
   Eu: 6 O at 2.23–2.32 Å
   Sb: 6 O at 1.97–2.01 Å
   O: 1 Sb at 1.97–2.01 Å, 1 Eu at 2.23–2.32 Å, 1 to 2 La at 2.43–2.78 Å, 2 K at 2.73–3.29 Å
B) P4_2, 146.5 Å³ per formula unit, relative energy 71 meV/atom; a = 8.408 Å, c = 8.291 Å
   K: 10 O at 2.63–3.09 Å
   La: 6 O at 2.31–2.49 Å
   Eu: 8 O at 2.28–2.88 Å
   Sb: 6 O at 1.95–2.07 Å
   O: 1 Sb at 1.95–2.07 Å, 1 to 2 Eu at 2.28–2.88 Å, 1 La at 2.31–2.49 Å, 1 to 2 K at 2.63–3.09 Å
C) F-43m, 144.4 Å³ per formula unit, relative energy 124 meV/atom; a = 8.329 Å
   K: 12 O at 2.95 Å
   La: 12 O at 2.95 Å
   Eu: 6 O at 2.21 Å
   Sb: 6 O at 1.95 Å
   O: 1 Sb at 1.95 Å, 1 Eu at 2.21 Å, 2 La at 2.95 Å, 2 K at 2.95 Å


# KLaF4 polymorphs (±0.9 kcal/mol)

a) Pnma, 93.2 Å³ per formula unit, relative energy 0.0 kcal/mol; a = 6.272 Å, b = 3.819 Å, c = 15.562 Å
   K: 9 F at 2.59–3.34 Å
   La: 9 F at 2.34–2.55 Å
   F: 1 to 3 La at 2.34–2.55 Å, 1 to 4 K at 2.59–3.34 Å
b) P4/mmm, 101.2 Å³ per formula unit, relative energy 3.0 kcal/mol; a = 4.067 Å, c = 6.118 Å
   K: 8 F at 2.67 Å
   La: 8 F at 2.43 Å
   F: 2 La at 2.43 Å, 2 K at 2.67 Å
c) Cm, 91.2 Å³ per formula unit, relative energy 0.5 kcal/mol; a = 12.906 Å, b = 7.541 Å, c = 6.497 Å, β = 120.1 °
   K: 9 F at 2.47–3.14 Å
   La: 9 F at 2.40–2.50 Å
   F: 2 to 3 La at 2.40–2.50 Å, 1 to 3 K at 2.47–3.14 Å